# Isostructural CaMg6MO8, M = Cr, Mn, Fe, Ni and Cu, P4/mmm (No. 123) (computed, ±0.7 kcal/mol per atom)

CaMg6CrO8: a 4.350 Å; c 8.488 Å; M–O distance 2.01 Å; formation energy from the elements -1060 kcal/mol. CaMg6MnO8: a 4.334 Å; c 8.609 Å; M–O distance 2.08 Å; formation energy from the elements -1076 kcal/mol. CaMg6FeO8: a 4.333 Å; c 8.506 Å; M–O distance 2.02 Å; formation energy from the elements -1050 kcal/mol. CaMg6NiO8: a 4.300 Å; c 8.495 Å; M–O distance 2.00 Å; formation energy from the elements -1047 kcal/mol. CaMg6CuO8: a 4.338 Å; c 8.394 Å; M–O distance 1.95 Å; formation energy from the elements -1020 kcal/mol.